# Crystal structures of AgPdO2 (computed, from a machine-learned potential, ±0.6 kcal/mol)

1) Pmmm, 53.2 Å³ per formula unit, relative energy 6.8 kcal/mol; a = 2.987 Å, b = 3.310 Å, c = 5.384 Å
   Ag (0.000, 0.000, 0.000): 4 O at 2.14 Å
   Pd (0.500, 0.500, 0.500): 4 O at 2.00 Å
   O (0.000, 0.500, 0.747): 2 Pd at 2.00 Å, 2 Ag at 2.14 Å

2) P2/m, 51.7 Å³ per formula unit, relative energy 0.0 kcal/mol; a = 6.155 Å, b = 3.003 Å, c = 6.284 Å, β = 117.1 °
   Ag (0.000, 0.000, 0.500): 2 O at 2.09 Å
   Ag (0.000, 0.000, 0.000): 6 O at 2.19–2.70 Å
   Pd (0.500, 0.500, 0.000): 6 O at 1.99 Å
   Pd (0.500, 0.000, 0.500): 4 O at 2.01 Å
   O (0.399, 0.500, 0.262): 3 Pd at 2.01 Å, 2 Ag at 2.70 Å
   O (0.735, 0.000, 0.143): 2 Pd at 1.99 Å, 2 Ag at 2.09–2.19 Å